# Crystal structures (calculated, ±1.2 kcal/mol per atom)

### CaPdIn2
Space group Cmcm (No. 63), 16 atoms in the conventional cell
Cell: a = 4.411 Å, b = 10.361 Å, c = 7.707 Å
Ca ×4 at 0.0000 0.0662 0.2500; neighbours 3 Pd at 2.94–3.14 Å, 10 In at 3.31–3.45 Å, 2 Ca at 4.09 Å
In ×8 at 0.0000 0.3560 0.4468; neighbours 3 Pd at 2.74–2.78 Å, 4 In at 3.03–3.22 Å, 5 Ca at 3.31–3.45 Å
Pd ×4 at 0.5000 0.2824 0.2500; neighbours 6 In at 2.74–2.78 Å, 3 Ca at 2.94–3.14 Å
Volume 88.0 Å³ per formula unit, formation energy -64 kcal/mol

### PmYIn2
Space group Fm-3m (No. 225), 16 atoms in the conventional cell
Cell: a = 7.518 Å
Pm ×4 at 0.0000 0.5000 0.5000; neighbours 8 In at 3.26 Å, 6 Y at 3.76 Å
Y ×4 at 0.5000 0.0000 0.0000; neighbours 8 In at 3.26 Å, 6 Pm at 3.76 Å
In ×8 at 0.2500 0.7500 0.7500; neighbours 4 Y at 3.26 Å, 4 Pm at 3.26 Å
Volume 106.2 Å³ per formula unit, formation energy -55 kcal/mol

### SrMg3
Space group P6_3/mmc (No. 194), 8 atoms in the conventional cell
Cell: a = 7.170 Å, c = 5.332 Å
Sr ×2 at 0.6667 0.3333 0.7500; neighbours 12 Mg at 3.51–3.59 Å
Mg ×6 at 0.1501 0.8499 0.7500; neighbours 6 Mg at 3.23–3.25 Å, 4 Sr at 3.51–3.59 Å
Volume 118.7 Å³ per formula unit, formation energy -2 kcal/mol

### Tm3V
Space group Fm-3m (No. 225), 16 atoms in the conventional cell
Cell: a = 7.417 Å
Tm ×8 at 0.2500 0.7500 0.2500; neighbours 10 Tm at 3.21–3.71 Å, 4 V at 3.21 Å
Tm ×4 at 0.0000 0.0000 0.0000; neighbours 8 Tm at 3.21 Å, 6 V at 3.71 Å
V ×4 at 0.5000 0.0000 0.0000; neighbours 14 Tm at 3.21–3.71 Å
Volume 102.0 Å³ per formula unit, formation energy 28 kcal/mol

### Nd5Si3C
Space group P6_3/mcm (No. 193), 18 atoms in the conventional cell
Cell: a = 8.684 Å, c = 6.615 Å
Nd ×4 at 0.6667 0.3333 0.0000; neighbours 6 Si at 3.10 Å, 11 Nd at 3.31–5.01 Å
Nd ×6 at 0.7756 0.7756 0.7500; neighbours 2 C at 2.56 Å, 5 Si at 3.10–3.69 Å, 10 Nd at 3.38–3.84 Å
Si ×6 at 0.4117 0.4117 0.7500; neighbours 9 Nd at 3.10–3.69 Å
C ×2 at 0.0000 0.0000 0.0000; neighbours 6 Nd at 2.56 Å
Volume 216.0 Å³ per formula unit, formation energy -124 kcal/mol

### Li3FeS3
Space group P2_1/c (No. 14), 28 atoms in the conventional cell
Cell: a = 6.616 Å, b = 12.840 Å, c = 6.624 Å, β = 116.36 °
Li ×4 at 0.4303 0.3184 0.7813; neighbours 4 S at 2.34–2.69 Å
Li ×4 at 0.8357 0.2800 0.1674; neighbours 4 S at 2.36–2.57 Å
Li ×4 at 0.7952 0.0555 0.9593; neighbours 4 S at 2.37–2.54 Å
Fe ×4 at 0.1800 0.0723 0.6520; neighbours 4 S at 2.23–2.33 Å
S ×4 at 0.5081 0.6444 0.8343; neighbours 1 Fe at 2.23 Å, 4 Li at 2.38–2.47 Å
S ×4 at 0.1290 0.3766 0.4500; neighbours 1 Fe at 2.24 Å, 4 Li at 2.34–2.40 Å
S ×4 at 0.1639 0.6088 0.1551; neighbours 2 Fe at 2.33 Å, 4 Li at 2.49–2.69 Å
Volume 126.0 Å³ per formula unit, formation energy -177 kcal/mol


# Crystal structure (±0.7 kcal/mol per atom)

### Li4Mn2Fe3SnP6O24
Space group P1 (No. 1), 40 atoms in the conventional cell
Cell: a = 8.210 Å, b = 8.450 Å, c = 8.567 Å, α = 119.03 °, β = 91.05 °, γ = 116.28 °
Li ×1 at 0.7616 0.8958 0.6354; neighbours 5 O at 1.94–2.23 Å
Li ×1 at 0.1943 0.1392 0.4006; neighbours 4 O at 1.93–2.19 Å
Li ×1 at 0.2387 0.5227 0.1055; neighbours 4 O at 1.92–2.00 Å
Li ×1 at 0.2065 0.8261 0.7132; neighbours 4 O at 1.92–2.30 Å
Mn ×1 at 0.9243 0.8635 0.9760; neighbours 5 O at 2.06–2.27 Å
Mn ×1 at 0.5049 0.0130 0.4946; neighbours 6 O at 2.12–2.42 Å
Fe ×1 at 0.5219 0.6928 0.8433; neighbours 6 O at 2.04–2.42 Å
Fe ×1 at 0.9582 0.3282 0.6919; neighbours 5 O at 1.98–2.48 Å
Fe ×1 at 0.9872 0.6424 0.3212; neighbours 5 O at 1.98–2.49 Å
Sn ×1 at 0.4549 0.2869 0.1402; neighbours 6 O at 1.99–2.11 Å
P ×1 at 0.2314 0.8098 0.0346; neighbours 4 O at 1.51–1.60 Å
P ×1 at 0.2594 0.2258 0.7615; neighbours 4 O at 1.52–1.58 Å
P ×1 at 0.3010 0.5511 0.4585; neighbours 4 O at 1.52–1.58 Å
P ×1 at 0.7264 0.4688 0.5491; neighbours 4 O at 1.52–1.54 Å
P ×1 at 0.7513 0.7863 0.2507; neighbours 4 O at 1.51–1.56 Å
P ×1 at 0.7836 0.1926 0.9607; neighbours 4 O at 1.53 Å
O ×1 at 0.1602 0.3867 0.4911; neighbours 1 P at 1.52 Å, 1 Li at 2.00 Å, 1 Fe at 2.48 Å
O ×1 at 0.0228 0.6349 0.9248; neighbours 1 P at 1.53 Å, 1 Fe at 2.17 Å, 1 Mn at 2.27 Å
O ×1 at 0.7029 0.5828 0.7413; neighbours 1 P at 1.52 Å, 1 Fe at 2.08 Å, 1 Mn at 2.10 Å
O ×1 at 0.0473 0.1439 0.6955; neighbours 1 P at 1.53 Å, 1 Fe at 2.00 Å, 1 Li at 2.17 Å
O ×1 at 0.5411 0.3531 0.3959; neighbours 1 P at 1.54 Å, 1 Sn at 2.00 Å
O ×1 at 0.7581 0.2935 0.5251; neighbours 1 P at 1.53 Å, 1 Fe at 1.98 Å, 1 Mn at 2.24 Å
O ×1 at 0.7110 0.8249 0.1027; neighbours 1 P at 1.52 Å, 1 Mn at 2.06 Å, 1 Fe at 2.13 Å
O ×1 at 0.6806 0.8821 0.4132; neighbours 1 P at 1.51 Å, 1 Li at 1.94 Å, 1 Mn at 2.12 Å
O ×1 at 0.3375 0.8001 0.8906; neighbours 1 P at 1.51 Å, 1 Li at 2.00 Å, 1 Fe at 2.04 Å
O ×1 at 0.7217 0.1718 0.7782; neighbours 1 P at 1.54 Å, 1 Fe at 2.19 Å, 1 Li at 2.23 Å, 1 Mn at 2.33 Å
O ×1 at 0.2254 0.0221 0.1194; neighbours 1 P at 1.60 Å, 1 Sn at 2.11 Å, 1 Mn at 2.18 Å, 1 Li at 2.19 Å
O ×1 at 0.3576 0.4644 0.8973; neighbours 1 P at 1.52 Å, 1 Li at 2.00 Å, 1 Fe at 2.08 Å
O ×1 at 0.6677 0.5473 0.1701; neighbours 1 P at 1.56 Å, 1 Sn at 2.00 Å, 1 Fe at 2.49 Å
O ×1 at 0.8099 0.0054 0.9077; neighbours 1 P at 1.54 Å, 1 Li at 2.00 Å, 1 Mn at 2.08 Å, 1 Fe at 2.42 Å
O ×1 at 0.3136 0.8112 0.1952; neighbours 1 P at 1.51 Å, 1 Li at 1.94 Å, 1 Mn at 2.28 Å
O ×1 at 0.6327 0.1814 0.0651; neighbours 1 P at 1.54 Å, 1 Sn at 1.99 Å
O ×1 at 0.3357 0.1510 0.5960; neighbours 1 P at 1.52 Å, 1 Li at 1.96 Å, 1 Mn at 2.13 Å
O ×1 at 0.2855 0.1308 0.8732; neighbours 1 P at 1.58 Å, 1 Li at 2.00 Å, 1 Sn at 2.06 Å
O ×1 at 0.2424 0.7086 0.4703; neighbours 1 P at 1.56 Å, 1 Li at 1.92 Å, 1 Fe at 2.12 Å, 1 Mn at 2.42 Å
O ×1 at 0.4955 0.6884 0.6010; neighbours 1 P at 1.52 Å, 1 Li at 2.00 Å, 1 Fe at 2.06 Å
O ×1 at 0.9662 0.8698 0.3075; neighbours 1 P at 1.54 Å, 1 Li at 1.93 Å, 1 Fe at 2.06 Å
O ×1 at 0.3122 0.4387 0.2524; neighbours 1 P at 1.58 Å, 1 Li at 1.92 Å, 1 Sn at 2.03 Å
O ×1 at 0.9716 0.4011 0.0902; neighbours 1 P at 1.53 Å, 1 Li at 1.94 Å, 1 Fe at 1.98 Å
O ×1 at 0.8949 0.6381 0.5362; neighbours 1 P at 1.54 Å, 1 Fe at 2.01 Å, 1 Li at 2.30 Å
Volume 444.8 Å³ per formula unit, formation energy -2175 kcal/mol